Crystal structures (calculated, ±0.05 eV per atom)

### Li7CrFe3P6O24
Space group R3 (No. 146), 123 atoms in the conventional cell
Cell: a = 8.294 Å, c = 22.472 Å
Li ×9 at 0.9820 0.6170 0.2831; neighbours 4 O at 1.91–2.06 Å
Li ×3 at 0.3333 0.6667 0.1266; neighbours 3 O at 2.05 Å
Li ×9 at 0.2876 0.9753 0.0448; neighbours 4 O at 1.93–2.10 Å
Cr ×3 at 0.0000 0.0000 0.1436; neighbours 6 O at 1.92–2.02 Å
Fe ×3 at 0.3333 0.6667 0.3138; neighbours 6 O at 2.10–2.12 Å
Fe ×3 at 0.6667 0.3333 0.1854; neighbours 6 O at 1.94–2.05 Å
Fe ×3 at 0.3333 0.6667 0.0078; neighbours 6 O at 1.96–2.06 Å
P ×9 at 0.2915 0.0040 0.2463; neighbours 4 O at 1.50–1.58 Å
P ×9 at 0.9630 0.6293 0.0824; neighbours 4 O at 1.50–1.56 Å
O ×9 at 0.5041 0.1215 0.2430; neighbours 1 P at 1.53 Å, 1 Li at 1.91 Å, 1 Fe at 2.05 Å
O ×9 at 0.2045 0.0270 0.1910; neighbours 1 P at 1.50 Å, 1 Cr at 1.92 Å
O ×9 at 0.2300 0.8019 0.2603; neighbours 1 P at 1.52 Å, 1 Li at 1.92 Å, 1 Fe at 2.10 Å
O ×9 at 0.9096 0.1496 0.3010; neighbours 1 P at 1.58 Å, 1 Fe at 1.96 Å, 2 Li at 2.01–2.10 Å
O ×9 at 0.8657 0.5244 0.1375; neighbours 1 P at 1.50 Å, 1 Fe at 1.94 Å
O ×9 at 0.0604 0.8418 0.0904; neighbours 1 P at 1.54 Å, 1 Li at 1.93 Å, 1 Cr at 2.02 Å
O ×9 at 0.4168 0.2455 0.0292; neighbours 1 P at 1.55 Å, 2 Li at 1.97–2.06 Å, 1 Fe at 2.12 Å
O ×9 at 0.1165 0.5790 0.0674; neighbours 1 P at 1.56 Å, 2 Li at 2.01–2.05 Å, 1 Fe at 2.06 Å
Volume 446.2 Å³ per formula unit, formation energy -100.71 eV per formula unit

### Co6C13Se2O12
Space group Cc (No. 9), 132 atoms in the conventional cell
Cell: a = 16.079 Å, b = 9.217 Å, c = 15.854 Å, β = 115.52 °
Co ×4 at 0.3826 0.1653 0.4670; neighbours 3 C at 1.79–1.92 Å, 1 Se at 2.31 Å, 2 Co at 2.42 Å
Co ×4 at 0.4860 0.7984 0.1473; neighbours 3 C at 1.79–1.93 Å, 1 Se at 2.30 Å, 2 Co at 2.43 Å
Co ×4 at 0.3554 0.1445 0.6799; neighbours 3 C at 1.79–1.93 Å, 1 Se at 2.31 Å, 2 Co at 2.43 Å
Co ×4 at 0.3835 0.3938 0.6495; neighbours 3 C at 1.80–1.92 Å, 1 Se at 2.30 Å, 2 Co at 2.43 Å
Co ×4 at 0.2787 0.3545 0.4687; neighbours 3 C at 1.80–1.93 Å, 1 Se at 2.30 Å, 2 Co at 2.42 Å
Co ×4 at 0.2525 0.1043 0.4992; neighbours 3 C at 1.79–1.93 Å, 1 Se at 2.30 Å, 2 Co at 2.43 Å
C ×4 at 0.4475 0.5491 0.6405; neighbours 1 O at 1.14 Å, 1 Co at 1.80 Å
C ×4 at 0.5449 0.9700 0.1812; neighbours 1 O at 1.14 Å, 1 Co at 1.80 Å
C ×4 at 0.9227 0.5165 0.9679; neighbours 1 O at 1.14 Å, 1 Co at 1.79 Å
C ×4 at 0.2680 0.8312 0.2217; neighbours 1 O at 1.14 Å, 1 Co at 1.81 Å
C ×4 at 0.2984 0.5101 0.1726; neighbours 1 O at 1.14 Å, 1 Co at 1.80 Å
C ×4 at 0.5732 0.2972 0.6275; neighbours 1 O at 1.14 Å, 1 Co at 1.79 Å
C ×4 at 0.6778 0.0535 0.9638; neighbours 1 O at 1.14 Å, 1 Co at 1.80 Å
C ×4 at 0.3710 0.0468 0.2013; neighbours 1 O at 1.14 Å, 1 Co at 1.79 Å
C ×4 at 0.3562 0.2280 0.5685; neighbours 6 Co at 1.92 Å
C ×4 at 0.2523 0.9087 0.4954; neighbours 1 O at 1.14 Å, 1 Co at 1.80 Å
C ×4 at 0.1466 0.8730 0.0101; neighbours 1 O at 1.14 Å, 1 Co at 1.79 Å
C ×4 at 0.3249 0.4997 0.4262; neighbours 1 O at 1.14 Å, 1 Co at 1.80 Å
C ×4 at 0.9547 0.2381 0.9242; neighbours 1 O at 1.14 Å, 1 Co at 1.81 Å
Se ×4 at 0.7328 0.3202 0.8536; neighbours 3 Co at 2.30 Å
Se ×4 at 0.4803 0.7252 0.2834; neighbours 3 Co at 2.30 Å
O ×4 at 0.4878 0.3517 0.1367; neighbours 1 C at 1.14 Å
O ×4 at 0.3531 0.5899 0.3967; neighbours 1 C at 1.14 Å
O ×4 at 0.9468 0.6332 0.9697; neighbours 1 C at 1.14 Å
O ×4 at 0.5797 0.6392 0.5177; neighbours 1 C at 1.14 Å
O ×4 at 0.2456 0.4461 0.1877; neighbours 1 C at 1.14 Å
O ×4 at 0.5004 0.6774 0.8976; neighbours 1 C at 1.14 Å
O ×4 at 0.1297 0.1463 0.1142; neighbours 1 C at 1.14 Å
O ×4 at 0.6145 0.0078 0.4596; neighbours 1 C at 1.14 Å
O ×4 at 0.3788 0.8310 0.7140; neighbours 1 C at 1.14 Å
O ×4 at 0.2151 0.8203 0.2512; neighbours 1 C at 1.14 Å
O ×4 at 0.2503 0.7850 0.4920; neighbours 1 C at 1.14 Å
O ×4 at 0.5838 0.0762 0.2073; neighbours 1 C at 1.14 Å
Volume 530.0 Å³ per formula unit, formation energy -19.82 eV per formula unit

### MgO
Space group P1 (No. 1), 80 atoms in the conventional cell
Cell: a = 9.124 Å, b = 9.543 Å, c = 10.249 Å, α = 91.86 °, β = 90.03 °, γ = 90.30 °
Mg: neighbours 4 to 6 O at 1.87–2.53 Å
O: neighbours 4 to 6 Mg at 1.87–2.53 Å
Volume 22.3 Å³ per formula unit, formation energy -5.57 eV per formula unit

### KH62Si7C25O6
Space group P2_1/c (No. 14), 404 atoms in the conventional cell
Cell: a = 10.281 Å, b = 18.829 Å, c = 20.927 Å, β = 90.83 °
Volume 1012.6 Å³ per formula unit, formation energy -24.56 eV per formula unit